Cu3AP4O16 (Pm), A = Ti, Cr, Fe and Co (computed, ±0.7 kcal/mol per atom)

| compound | a (Å) | b (Å) | c (Å) | β (°) | A–O distance (Å) | formation energy from the elements (kcal/mol) |
| --- | --- | --- | --- | --- | --- | --- |
| Cu3TiP4O16 | 4.956 | 5.920 | 9.786 | 90.9 | 1.85 | -1109 |
| Cu3CrP4O16 | 4.855 | 5.862 | 9.799 | 92.2 | 1.88 | -999 |
| Cu3FeP4O16 | 4.991 | 5.888 | 9.873 | 93.0 | 1.90 | -964 |
| Cu3CoP4O16 | 4.961 | 5.874 | 9.883 | 93.3 | 1.90 | -921 |

---

CuTO2 (R-3m), T = La, Pr, Nd, Sm, Eu and Ho (±0.03 eV per atom)

compound	a (Å)	c (Å)	volume per formula unit (Å³)	T–O distance (Å)	energy of formation (eV per formula unit)
CuLaO2	3.827	17.028	72.0	2.44	-10.27
CuPrO2	3.738	16.965	68.4	2.38	-10.28
CuNdO2	3.705	16.979	67.3	2.37	-10.32
CuSmO2	3.644	16.995	65.1	2.34	-10.38
CuEuO2	3.620	17.015	64.4	2.33	-9.55
CuHoO2	3.510	17.052	60.6	2.27	-10.74